Crystal structures (computed, ±5 kJ/mol per atom)

Li2CrSi6O15
Space group P2_1/c (No. 14), 96 atoms in the conventional cell
Cell: a = 10.769 Å, b = 9.810 Å, c = 14.164 Å, β = 129.53 °
Li ×4 at 0.5050 0.6939 0.4528
Li ×4 at 0.9737 0.9941 0.7430
Cr ×4 at 0.8212 0.2551 0.6614
Si ×4 at 0.2455 0.4900 0.2292
Si ×4 at 0.3564 0.9479 0.2776
Si ×4 at 0.8822 0.8090 0.8408
Si ×4 at 0.2742 0.4973 0.0278
Si ×4 at 0.6187 0.4532 0.4270
Si ×4 at 0.1415 0.1988 0.9496
O ×4 at 0.0901 0.1851 0.0338
O ×4 at 0.3346 0.8114 0.3282
O ×4 at 0.2091 0.5229 0.1020
O ×4 at 0.7697 0.9353 0.7531
O ×4 at 0.7934 0.6690 0.7694
O ×4 at 0.4355 0.5133 0.3425
O ×4 at 0.3360 0.9103 0.1572
O ×4 at 0.5330 0.0117 0.3808
O ×4 at 0.8581 0.4143 0.7534
O ×4 at 0.6344 0.3334 0.5094
O ×4 at 0.9951 0.1678 0.8106
O ×4 at 0.7140 0.5911 0.5044
O ×4 at 0.0461 0.8364 0.8633
O ×4 at 0.7689 0.8427 0.5261
O ×4 at 0.8150 0.0945 0.5886
Volume 288.5 Å³ per formula unit, formation energy -6758 kJ/mol

---

Mg7Ni
Space group P-6m2 (No. 187), 8 atoms in the conventional cell
Cell: a = 6.159 Å, c = 4.869 Å
Mg ×3 at 0.1668 0.3336 0.5000
Mg ×3 at 0.8247 0.1753 0.0000
Mg ×1 at 0.3333 0.6667 0.0000
Ni ×1 at 0.6667 0.3333 0.5000
Volume 159.9 Å³ per formula unit, formation energy 32 kJ/mol

---

MgHf8N8O4
Space group P1 (No. 1), 21 atoms in the conventional cell
Cell: a = 5.439 Å, b = 5.471 Å, c = 10.303 Å, α = 90.20 °, β = 93.53 °, γ = 119.74 °
Hf ×1 at 0.2247 0.6653 0.7218
Hf ×1 at 0.9717 0.0328 0.1948
Hf ×1 at 0.2535 0.6732 0.0252
Hf ×1 at 0.8874 0.9477 0.4912
Hf ×1 at 0.5228 0.2948 0.5513
Hf ×1 at 0.9087 0.0247 0.7858
Hf ×1 at 0.5732 0.3355 0.9533
Hf ×1 at 0.6073 0.3059 0.2536
Mg ×1 at 0.2303 0.7231 0.3479
N ×1 at 0.1720 0.2859 0.6367
N ×1 at 0.9530 0.3847 0.8772
N ×1 at 0.6562 0.9645 0.3264
N ×1 at 0.5658 0.9664 0.6201
N ×1 at 0.9628 0.6564 0.1528
N ×1 at 0.2441 0.9743 0.8710
N ×1 at 0.2467 0.1330 0.3732
N ×1 at 0.3385 0.3731 0.1086
O ×1 at 0.5534 0.6809 0.8690
O ×1 at 0.8615 0.6757 0.6534
O ×1 at 0.6301 0.0646 0.0838
O ×1 at 0.8432 0.5513 0.4213
Volume 265.5 Å³ per formula unit, formation energy -4264 kJ/mol

---

Ag2MgLa2Ti2O8
Space group Pmm2 (No. 25), 15 atoms in the conventional cell
Cell: a = 3.654 Å, b = 3.692 Å, c = 16.063 Å
La ×1 at 0.5000 0.5000 0.0811
La ×1 at 0.0000 0.0000 0.8982
Mg ×1 at 0.5000 0.0000 0.3848
Ti ×1 at 0.5000 0.5000 0.7580
Ti ×1 at 0.0000 0.0000 0.2196
Ag ×1 at 0.5000 0.5000 0.5114
Ag ×1 at 0.0000 0.0000 0.5814
O ×1 at 0.5000 0.5000 0.6490
O ×1 at 0.0000 0.0000 0.3327
O ×1 at 0.5000 0.5000 0.9350
O ×1 at 0.0000 0.0000 0.0537
O ×1 at 0.0000 0.5000 0.7949
O ×1 at 0.5000 0.0000 0.7938
O ×1 at 0.0000 0.5000 0.1887
O ×1 at 0.5000 0.0000 0.1927
Volume 216.7 Å³ per formula unit, formation energy -4006 kJ/mol